## Relaxed crystal structures (computed, ±0.05 eV per atom)

### RbB5H5
Space group P2_1/c (No. 14), 88 atoms in the conventional cell
Cell: a = 7.193 Å, b = 11.072 Å, c = 14.239 Å, β = 117.93 °
Rb ×4 at 0.3244 0.8590 0.5850
Rb ×4 at 0.9622 0.5171 0.6867
B ×4 at 0.1589 0.2535 0.4774
B ×4 at 0.4281 0.3014 0.5209
B ×4 at 0.3677 0.1455 0.5372
B ×4 at 0.2677 0.3844 0.5656
B ×4 at 0.1840 0.1627 0.5902
B ×4 at 0.6043 0.2091 0.6170
B ×4 at 0.0672 0.3003 0.5608
B ×4 at 0.5212 0.3285 0.6615
B ×4 at 0.4633 0.1712 0.6801
B ×4 at 0.2911 0.2925 0.6772
H ×4 at 0.6440 0.9418 0.5148
H ×4 at 0.5300 0.6519 0.5428
H ×4 at 0.9575 0.7563 0.6163
H ×4 at 0.2463 0.4906 0.5497
H ×4 at 0.7774 0.1801 0.6350
H ×4 at 0.0881 0.0758 0.5946
H ×4 at 0.8954 0.3299 0.5430
H ×4 at 0.7165 0.8188 0.7430
H ×4 at 0.5364 0.1051 0.7555
H ×4 at 0.6453 0.4003 0.7207
Volume 125.2 Å³ per formula unit, formation energy -3.43 eV per formula unit

---

### RbB6H6
Space group Fm-3 (No. 202), 104 atoms in the conventional cell
Cell: a = 10.723 Å
Rb ×8 at 0.2500 0.7500 0.2500
B ×48 at 0.4175 0.1340 0.0000
H ×48 at 0.1398 0.7296 0.0000
Volume 154.1 Å³ per formula unit, formation energy -5.05 eV per formula unit

---

### RbYB4H16
Space group P2_1/c (No. 14), 88 atoms in the conventional cell
Cell: a = 7.971 Å, b = 11.951 Å, c = 12.861 Å, β = 127.91 °
Rb ×4 at 0.0757 0.9624 0.8309
Y ×4 at 0.5912 0.6787 0.8307
B ×4 at 0.5377 0.8469 0.9167
B ×4 at 0.2368 0.6202 0.6351
B ×4 at 0.8200 0.7185 0.7661
B ×4 at 0.7509 0.5280 0.9937
H ×4 at 0.5150 0.9288 0.9600
H ×4 at 0.7259 0.8322 0.9654
H ×4 at 0.4779 0.7616 0.9393
H ×4 at 0.4382 0.8525 0.7963
H ×4 at 0.0641 0.5919 0.5409
H ×4 at 0.3698 0.5453 0.6755
H ×4 at 0.3019 0.7024 0.6118
H ×4 at 0.2357 0.6460 0.7275
H ×4 at 0.9350 0.7331 0.7369
H ×4 at 0.6825 0.7917 0.7226
H ×4 at 0.9190 0.7148 0.8865
H ×4 at 0.7222 0.6292 0.7217
H ×4 at 0.8209 0.4520 0.0702
H ×4 at 0.5658 0.5502 0.9481
H ×4 at 0.8524 0.6163 0.0420
H ×4 at 0.7496 0.5071 0.8992
Volume 241.6 Å³ per formula unit, formation energy -7.62 eV per formula unit


## Relaxed crystal structures (±0.05 eV/atom)

### H8B9S
Space group P2_1/c (No. 14), 72 atoms in the conventional cell
Cell: a = 6.326 Å, b = 9.674 Å, c = 13.028 Å, β = 113.31 °
B ×4 at 0.6591 0.6973 0.7587; neighbours 1 H at 1.18 Å, 4 B at 1.70 Å
B ×4 at 0.9278 0.6459 0.8459; neighbours 1 H at 1.19 Å, 5 B at 1.70–1.85 Å
B ×4 at 0.8242 0.8248 0.8432; neighbours 1 H at 1.19 Å, 5 B at 1.71–1.85 Å
B ×4 at 0.5598 0.7590 0.8539; neighbours 1 H at 1.19 Å, 5 B at 1.70–1.85 Å
B ×4 at 0.6638 0.5801 0.8568; neighbours 1 H at 1.18 Å, 5 B at 1.70–1.85 Å
B ×4 at 0.0504 0.7568 0.9633; neighbours 1 H at 1.18 Å, 4 B at 1.78–1.93 Å, 1 S at 1.92 Å
B ×4 at 0.7803 0.8397 0.9695; neighbours 1 H at 1.18 Å, 4 B at 1.78–1.92 Å, 1 S at 1.93 Å
B ×4 at 0.6631 0.6600 0.9792; neighbours 1 H at 1.18 Å, 4 B at 1.77–1.93 Å, 1 S at 1.92 Å
B ×4 at 0.9333 0.5750 0.9733; neighbours 5 B at 1.68–1.93 Å, 1 S at 1.93 Å
H ×4 at 0.5675 0.6909 0.6604; neighbours 1 B at 1.18 Å
H ×4 at 0.0545 0.5957 0.8091; neighbours 1 B at 1.19 Å
H ×4 at 0.8634 0.9277 0.8044; neighbours 1 B at 1.19 Å
H ×4 at 0.3719 0.8060 0.8244; neighbours 1 B at 1.19 Å
H ×4 at 0.4350 0.5264 0.1707; neighbours 1 B at 1.18 Å
H ×4 at 0.2413 0.7975 0.9960; neighbours 1 B at 1.18 Å
H ×4 at 0.7561 0.9460 0.0080; neighbours 1 B at 1.18 Å
H ×4 at 0.5459 0.6227 0.0250; neighbours 1 B at 1.18 Å
S ×4 at 0.9627 0.7130 0.0847; neighbours 4 B at 1.92 Å
Volume 183.1 Å³ per formula unit, formation energy -0.071 eV/atom

### H14B10S
Space group P2_12_12_1 (No. 19), 100 atoms in the conventional cell
Cell: a = 6.929 Å, b = 11.401 Å, c = 11.550 Å
B ×4 at 0.7722 0.0463 0.0651; neighbours 5 B at 1.75–1.78 Å, 1 S at 1.86 Å
B ×4 at 0.9248 0.9220 0.0747; neighbours 1 H at 1.18 Å, 5 B at 1.73–1.79 Å
B ×4 at 0.6826 0.9061 0.0252; neighbours 1 H at 1.19 Å, 5 B at 1.74–1.78 Å
B ×4 at 0.5225 0.0153 0.0790; neighbours 1 H at 1.18 Å, 5 B at 1.73–1.79 Å
B ×4 at 0.9146 0.0274 0.1897; neighbours 2 H at 1.18–1.32 Å, 4 B at 1.76–1.94 Å
B ×4 at 0.9438 0.8753 0.2165; neighbours 3 H at 1.18–1.33 Å, 3 B at 1.73–1.78 Å
B ×4 at 0.7743 0.8051 0.1243; neighbours 2 H at 1.18–1.31 Å, 4 B at 1.74–1.97 Å
B ×4 at 0.5087 0.8671 0.1270; neighbours 2 H at 1.18–1.31 Å, 4 B at 1.74–1.97 Å
B ×4 at 0.4670 0.9864 0.2220; neighbours 3 H at 1.18–1.33 Å, 3 B at 1.73–1.77 Å
B ×4 at 0.6533 0.0883 0.1919; neighbours 2 H at 1.18–1.31 Å, 4 B at 1.75–1.94 Å
H ×4 at 0.0553 0.9118 0.0092; neighbours 1 B at 1.18 Å
H ×4 at 0.6566 0.8692 0.9304; neighbours 1 B at 1.19 Å
H ×4 at 0.4098 0.0609 0.0164; neighbours 1 B at 1.18 Å
H ×4 at 0.0373 0.0947 0.2149; neighbours 1 B at 1.18 Å
H ×4 at 0.0730 0.8289 0.2650; neighbours 1 B at 1.18 Å
H ×4 at 0.7934 0.7043 0.1034; neighbours 1 B at 1.18 Å
H ×4 at 0.3823 0.8008 0.1070; neighbours 1 B at 1.18 Å
H ×4 at 0.3254 0.0048 0.2757; neighbours 1 B at 1.18 Å
H ×4 at 0.6358 0.1877 0.2188; neighbours 1 B at 1.18 Å
H ×4 at 0.8835 0.9634 0.2826; neighbours 2 B at 1.32 Å
H ×4 at 0.7840 0.8139 0.2374; neighbours 2 B at 1.31–1.33 Å
H ×4 at 0.5181 0.8754 0.2402; neighbours 2 B at 1.31–1.33 Å
H ×4 at 0.6148 0.0262 0.2846; neighbours 2 B at 1.31–1.33 Å
H ×4 at 0.6995 0.2345 0.9763; neighbours 1 S at 1.34 Å
S ×4 at 0.8562 0.1655 0.9676; neighbours 1 H at 1.34 Å, 1 B at 1.86 Å
Volume 228.1 Å³ per formula unit, formation energy -0.090 eV/atom

### SrB12H12
Space group P31c (No. 159), 50 atoms in the conventional cell
Cell: a = 6.982 Å, c = 11.331 Å
Sr ×2 at 0.6667 0.3333 0.2505; neighbours 12 H at 2.54–2.94 Å, 12 B at 3.05–3.26 Å
B ×6 at 0.9298 0.4008 0.5946; neighbours 1 H at 1.20 Å, 5 B at 1.76–1.78 Å, 1 Sr at 3.05 Å
B ×6 at 0.5029 0.2909 0.5052; neighbours 1 H at 1.20 Å, 5 B at 1.76–1.78 Å, 1 Sr at 3.06 Å
B ×6 at 0.8290 0.3733 0.7408; neighbours 1 H at 1.19 Å, 5 B at 1.76 Å, 1 Sr at 3.07 Å
B ×6 at 0.4021 0.2663 0.6515; neighbours 1 H at 1.19 Å, 5 B at 1.76–1.78 Å, 1 Sr at 3.26 Å
H ×6 at 0.1150 0.4478 0.5708; neighbours 1 B at 1.20 Å, 1 Sr at 2.54 Å
H ×6 at 0.3848 0.2593 0.4222; neighbours 1 B at 1.20 Å, 1 Sr at 2.63 Å
H ×6 at 0.9401 0.3976 0.8257; neighbours 1 B at 1.19 Å, 1 Sr at 2.58 Å
H ×6 at 0.2163 0.2188 0.6730; neighbours 1 B at 1.19 Å, 1 Sr at 2.94 Å
Volume 239.2 Å³ per formula unit, formation energy -0.354 eV/atom

### TlB6H6
Space group Fm-3 (No. 202), 104 atoms in the conventional cell
Cell: a = 10.599 Å
Tl ×8 at 0.2500 0.2500 0.2500; neighbours 12 H at 2.90 Å
B ×48 at 0.3642 0.0832 0.5000; neighbours 1 H at 1.20 Å, 5 B at 1.76 Å
H ×48 at 0.2329 0.1409 0.0000; neighbours 1 B at 1.20 Å, 2 Tl at 2.90 Å
Volume 148.8 Å³ per formula unit, formation energy -0.184 eV/atom

### TmBH4
Space group Imm2 (No. 44), 36 atoms in the conventional cell
Cell: a = 4.018 Å, b = 11.943 Å, c = 5.669 Å
Tm ×2 at 0.5000 0.5000 0.0445; neighbours 12 H at 2.32–2.36 Å, 6 B at 2.80–2.87 Å
Tm ×4 at 0.5000 0.8344 0.0545; neighbours 12 H at 2.28–2.41 Å, 6 B at 2.82–2.84 Å
B ×2 at 0.5000 0.5000 0.5501; neighbours 4 H at 1.25 Å, 6 Tm at 2.80–2.87 Å
B ×4 at 0.5000 0.8326 0.5537; neighbours 4 H at 1.24 Å, 6 Tm at 2.83 Å
H ×4 at 0.0000 0.9133 0.1782; neighbours 1 B at 1.27 Å, 3 Tm at 2.32 Å
H ×4 at 0.7514 0.5000 0.4195; neighbours 1 B at 1.25 Å, 3 Tm at 2.34 Å
H ×8 at 0.7510 0.8361 0.6815; neighbours 1 B at 1.24 Å, 3 Tm at 2.33–2.38 Å
H ×4 at 0.5000 0.9160 0.4188; neighbours 1 B at 1.26 Å, 3 Tm at 2.28–2.36 Å
H ×4 at 0.5000 0.7449 0.4354; neighbours 1 B at 1.24 Å, 3 Tm at 2.32–2.41 Å
Volume 45.3 Å³ per formula unit, formation energy -0.226 eV/atom

### ZnB2H8
Space group Pmc2_1 (No. 26), 22 atoms in the conventional cell
Cell: a = 4.236 Å, b = 5.226 Å, c = 8.095 Å
Zn ×2 at 0.5000 0.7904 0.0102; neighbours 8 H at 1.84–2.23 Å, 4 B at 2.30–2.41 Å
B ×2 at 0.0000 0.4215 0.4711; neighbours 4 H at 1.19–1.24 Å, 2 Zn at 2.41 Å
B ×2 at 0.5000 0.0383 0.2479; neighbours 4 H at 1.21–1.24 Å, 2 Zn at 2.30 Å
H ×2 at 0.0000 0.8000 0.9244; neighbours 1 B at 1.22 Å, 2 Zn at 2.23 Å
H ×4 at 0.2221 0.5334 0.0673; neighbours 1 B at 1.24 Å, 1 Zn at 1.84 Å
H ×4 at 0.2543 0.9812 0.1790; neighbours 1 B at 1.22 Å, 1 Zn at 1.99 Å
H ×2 at 0.5000 0.7302 0.7588; neighbours 1 B at 1.21 Å, 1 Zn at 2.06 Å
H ×2 at 0.5000 0.9153 0.3785; neighbours 1 B at 1.24 Å, 1 Zn at 1.87 Å
H ×2 at 0.0000 0.5672 0.3575; neighbours 1 B at 1.19 Å
Volume 89.6 Å³ per formula unit, formation energy -0.038 eV/atom

### ZrB4H16
Space group P-43m (No. 215), 21 atoms in the conventional cell
Cell: a = 5.762 Å
Zr ×1 at 0.0000 0.0000 0.0000; neighbours 12 H at 2.12 Å, 4 B at 2.30 Å
B ×4 at 0.2300 0.2300 0.7700; neighbours 4 H at 1.18–1.25 Å, 1 Zr at 2.30 Å
H ×12 at 0.2596 0.2596 0.9822; neighbours 1 B at 1.25 Å, 1 Zr at 2.12 Å
H ×4 at 0.3486 0.3486 0.6514; neighbours 1 B at 1.18 Å
Volume 191.3 Å³ per formula unit, formation energy -0.163 eV/atom

### HfB
Space group Fm-3m (No. 225), 8 atoms in the conventional cell
Cell: a = 4.815 Å
Hf ×4 at 0.0000 0.5000 0.0000; neighbours 6 B at 2.41 Å, 12 Hf at 3.40 Å
B ×4 at 0.5000 0.0000 0.5000; neighbours 6 Hf at 2.41 Å
Volume 27.9 Å³ per formula unit, formation energy -0.470 eV/atom